Relaxed crystal structures (calculated, ±0.05 eV/atom)

Nd2HgTl
Space group Fm-3m (No. 225), 16 atoms in the conventional cell
Cell: a = 7.608 Å
Nd ×8 at 0.2500 0.7500 0.2500; neighbours 4 Hg at 3.29 Å, 4 Tl at 3.29 Å, 6 Nd at 3.80 Å
Tl ×4 at 0.5000 0.5000 0.5000; neighbours 8 Nd at 3.29 Å
Hg ×4 at 0.0000 0.0000 0.0000; neighbours 8 Nd at 3.29 Å
Volume 110.1 Å³ per formula unit, formation energy -0.604 eV/atom
Same arrangement of atoms: LiY2Al, LiLu2Ir, Sr2AgSb, Dy2AgAu

Tm2OsZn
Space group Fm-3m (No. 225), 16 atoms in the conventional cell
Cell: a = 6.800 Å
Tm ×8 at 0.7500 0.7500 0.2500; neighbours 4 Zn at 2.94 Å, 4 Os at 2.94 Å, 6 Tm at 3.40 Å
Zn ×4 at 0.0000 0.0000 0.0000; neighbours 8 Tm at 2.94 Å
Os ×4 at 0.0000 0.5000 0.0000; neighbours 8 Tm at 2.94 Å
Volume 78.6 Å³ per formula unit, formation energy -0.319 eV/atom
Same arrangement of atoms: Pm2PtSi, Y2AuHg, Y2AgPb, Ca2CdHg

Ba2B5O11
Space group P2_1/c (No. 14), 72 atoms in the conventional cell
Cell: a = 6.736 Å, b = 16.756 Å, c = 8.396 Å, β = 108.12 °
Ba ×4 at 0.5339 0.2801 0.1709; neighbours 11 O at 2.61–3.60 Å
Ba ×4 at 0.1048 0.4464 0.2676; neighbours 9 O at 2.64–3.15 Å
B ×4 at 0.0198 0.2385 0.1958; neighbours 3 O at 1.35–1.37 Å
B ×4 at 0.3644 0.5831 0.1334; neighbours 3 O at 1.36–1.38 Å
B ×4 at 0.0199 0.6649 0.0597; neighbours 4 O at 1.44–1.51 Å
B ×4 at 0.2681 0.3686 0.8218; neighbours 4 O at 1.45–1.51 Å
B ×4 at 0.6546 0.4902 0.2433; neighbours 3 O at 1.32–1.41 Å
O ×4 at 0.1530 0.5907 0.0975; neighbours 2 B at 1.37–1.51 Å, 2 Ba at 2.88–3.08 Å
O ×4 at 0.7908 0.5538 0.2557; neighbours 2 B at 1.39–1.45 Å, 1 Ba at 2.75 Å
O ×4 at 0.1945 0.3576 0.9671; neighbours 2 B at 1.44–1.46 Å, 2 Ba at 2.72–3.15 Å
O ×4 at 0.9466 0.3028 0.0934; neighbours 2 B at 1.37–1.48 Å, 2 Ba at 2.85–3.07 Å
O ×4 at 0.5022 0.3577 0.8791; neighbours 2 B at 1.36–1.51 Å, 2 Ba at 2.72–2.94 Å
O ×4 at 0.1887 0.1950 0.1961; neighbours 2 B at 1.35–1.48 Å, 1 Ba at 2.79 Å
O ×4 at 0.9087 0.2218 0.3039; neighbours 2 B at 1.37–1.45 Å, 1 Ba at 2.61 Å
O ×4 at 0.4388 0.5075 0.1847; neighbours 2 B at 1.38–1.41 Å, 1 Ba at 2.75 Å
O ×4 at 0.4482 0.3892 0.5129; neighbours 1 O at 1.34 Å, 3 Ba at 2.75–3.60 Å
O ×4 at 0.7256 0.4171 0.2808; neighbours 1 B at 1.32 Å, 2 Ba at 2.64–2.65 Å
O ×4 at 0.3723 0.3281 0.4099; neighbours 1 O at 1.34 Å, 3 Ba at 2.69–2.79 Å
Volume 225.2 Å³ per formula unit, formation energy -2.722 eV/atom

Relaxed crystal structure (±5 kJ/mol per atom)

Y3AlC
Space group Pm-3m (No. 221), 5 atoms in the conventional cell
Cell: a = 4.867 Å
Y ×3 at 0.5000 0.0000 0.0000; neighbours 2 C at 2.43 Å, 4 Al at 3.44 Å, 8 Y at 3.44 Å
Al ×1 at 0.5000 0.5000 0.5000; neighbours 12 Y at 3.44 Å
C ×1 at 0.0000 0.0000 0.0000; neighbours 6 Y at 2.43 Å
Volume 115.3 Å³ per formula unit, formation energy -262 kJ/mol
Same arrangement of atoms: La3TlC, Cr3IrN, Sc3InC, Nd3TlC